Relaxed crystal structures (calculated, machine-learned potential, ±0.03 eV per atom)

### ZnCu2SnSe4
Space group I-4 (No. 82), 16 atoms in the conventional cell
Cell: a = 5.679 Å, c = 11.303 Å
Zn ×2 at 0.0000 0.5000 0.7500; neighbours 4 Se at 2.45 Å
Cu ×2 at 0.5000 0.0000 0.7500; neighbours 4 Se at 2.41 Å
Cu ×2 at 0.5000 0.5000 0.0000; neighbours 4 Se at 2.42 Å
Sn ×2 at 0.5000 0.5000 0.5000; neighbours 4 Se at 2.54 Å
Se ×8 at 0.2623 0.2565 0.8710; neighbours 2 Cu at 2.41 Å, 1 Zn at 2.45 Å, 1 Sn at 2.54 Å
Volume 182.2 Å³ per formula unit, formation energy -4.34 eV per formula unit

### MgV2N6S4Br4
Space group P-1 (No. 2), 17 atoms in the conventional cell
Cell: a = 6.098 Å, b = 7.517 Å, c = 7.935 Å, α = 87.04 °, β = 80.39 °, γ = 71.24 °
Mg ×1 at 0.5000 0.5000 0.0000; neighbours 4 Br at 2.57–2.60 Å
V ×2 at 0.2380 0.9798 0.8760; neighbours 3 N at 1.79–2.19 Å, 3 Br at 2.56–2.74 Å
S ×2 at 0.7888 0.2534 0.7504; neighbours 2 N at 1.60 Å
S ×2 at 0.7665 0.7620 0.4444; neighbours 2 N at 1.55–1.60 Å
Br ×2 at 0.2710 0.6592 0.7602; neighbours 1 V at 2.56 Å, 1 Mg at 2.57 Å
Br ×2 at 0.6753 0.7742 0.9428; neighbours 1 Mg at 2.60 Å, 2 V at 2.63–2.74 Å
N ×2 at 0.3381 0.0794 0.6804; neighbours 1 S at 1.55 Å, 1 V at 1.79 Å
N ×2 at 0.0761 0.8983 0.1226; neighbours 1 S at 1.60 Å, 2 V at 1.84–2.19 Å
N ×2 at 0.9552 0.3259 0.6038; neighbours 2 S at 1.60 Å
Volume 339.6 Å³ per formula unit, formation energy -3.73 eV per formula unit

### K10PbHf3Mo12O48
Space group R-3 (No. 148), 222 atoms in the conventional cell
Cell: a = 10.597 Å, c = 37.685 Å
K ×6 at 0.0000 0.0000 0.8473; neighbours 9 O at 2.73–3.27 Å
K ×6 at 0.6667 0.3333 0.9480; neighbours 9 O at 2.83–3.07 Å
K ×18 at 0.5970 0.6223 0.7519; neighbours 10 O at 2.73–3.53 Å
Hf ×3 at 0.3333 0.6667 0.6667; neighbours 6 O at 2.06 Å
Hf ×6 at 0.0000 0.0000 0.7513; neighbours 6 O at 2.04–2.08 Å
Mo ×18 at 0.3246 0.2979 0.7970; neighbours 4 O at 1.73–1.84 Å
Mo ×18 at 0.6973 0.9377 0.6957; neighbours 4 O at 1.72–1.82 Å
Pb ×3 at 0.6667 0.3333 0.8333; neighbours 6 O at 2.51 Å
O ×18 at 0.6995 0.0150 0.8429; neighbours 1 Mo at 1.73 Å, 2 K at 2.73–3.27 Å
O ×18 at 0.3037 0.4388 0.7793; neighbours 1 Mo at 1.75 Å, 3 K at 2.73–2.97 Å
O ×18 at 0.4989 0.3283 0.7856; neighbours 1 Mo at 1.76 Å, 1 Pb at 2.51 Å, 3 K at 3.03–3.53 Å
O ×18 at 0.1795 0.1177 0.7823; neighbours 1 Mo at 1.84 Å, 1 Hf at 2.04 Å, 2 K at 2.97–3.35 Å
O ×18 at 0.4134 0.3093 0.9851; neighbours 1 Mo at 1.72 Å, 2 K at 2.82–2.92 Å
O ×18 at 0.7006 0.0851 0.7157; neighbours 1 Mo at 1.72 Å, 2 K at 2.83–3.31 Å
O ×18 at 0.5142 0.7811 0.6984; neighbours 1 Mo at 1.82 Å, 1 Hf at 2.06 Å, 1 K at 3.02 Å
O ×18 at 0.8176 0.8893 0.7188; neighbours 1 Mo at 1.82 Å, 1 Hf at 2.08 Å, 1 K at 2.90 Å
Volume 1221.7 Å³ per formula unit, formation energy -171.34 eV per formula unit

### MgCo6O2F10
Space group P1 (No. 1), 19 atoms in the conventional cell
Cell: a = 5.134 Å, b = 5.163 Å, c = 9.080 Å, α = 90.01 °, β = 90.06 °, γ = 100.01 °
Mg ×1 at 0.4563 0.9604 0.9970; neighbours 1 O at 1.93 Å, 5 F at 1.94–2.11 Å
Co ×1 at 0.9554 0.9715 0.9962; neighbours 1 O at 1.96 Å, 5 F at 2.01–2.11 Å
Co ×1 at 0.0561 0.0350 0.3388; neighbours 1 O at 1.90 Å, 4 F at 2.01–2.13 Å
Co ×1 at 0.0114 0.9994 0.6618; neighbours 6 F at 1.92–2.35 Å
Co ×1 at 0.5591 0.4778 0.1780; neighbours 2 O at 1.88–1.97 Å, 3 F at 2.03–2.38 Å
Co ×1 at 0.5539 0.4681 0.8241; neighbours 1 O at 1.92 Å, 4 F at 1.96–2.15 Å
Co ×1 at 0.4538 0.5608 0.4856; neighbours 1 O at 1.89 Å, 4 F at 2.02–2.17 Å
O ×1 at 0.3182 0.3434 0.3259; neighbours 3 Co at 1.88–1.90 Å
O ×1 at 0.6577 0.6780 0.9962; neighbours 3 Co at 1.92–1.97 Å, 1 Mg at 1.93 Å
F ×1 at 0.1928 0.8557 0.1497; neighbours 1 Mg at 1.95 Å, 2 Co at 2.01–2.13 Å
F ×1 at 0.1855 0.8419 0.8392; neighbours 1 Mg at 2.01 Å, 2 Co at 2.04–2.08 Å
F ×1 at 0.2267 0.8399 0.5084; neighbours 3 Co at 2.02–2.11 Å
F ×1 at 0.2860 0.2663 0.9852; neighbours 1 Mg at 1.94 Å, 3 Co at 2.08–2.38 Å
F ×1 at 0.2906 0.3301 0.6743; neighbours 3 Co at 1.96–2.17 Å
F ×1 at 0.7154 0.6819 0.6547; neighbours 3 Co at 1.99–2.06 Å
F ×1 at 0.7487 0.7281 0.3319; neighbours 3 Co at 2.03–2.13 Å
F ×1 at 0.7360 0.1590 0.1316; neighbours 1 Mg at 2.02 Å, 2 Co at 2.02–2.06 Å
F ×1 at 0.7324 0.1393 0.8390; neighbours 3 Co at 2.07–2.35 Å, 1 Mg at 2.11 Å
F ×1 at 0.8501 0.1632 0.5038; neighbours 2 Co at 1.92–2.01 Å
Volume 237.0 Å³ per formula unit, formation energy -40.98 eV per formula unit

### ZnSn2P2O9
Space group Pna2_1 (No. 33), 56 atoms in the conventional cell
Cell: a = 18.650 Å, b = 7.003 Å, c = 6.181 Å
Zn ×4 at 0.1919 0.4816 0.7239; neighbours 4 O at 1.89–2.09 Å
Sn ×4 at 0.1042 0.8707 0.7476; neighbours 6 O at 1.95–2.94 Å
Sn ×4 at 0.9215 0.5333 0.5885; neighbours 3 O at 2.12–2.27 Å
P ×4 at 0.0638 0.9290 0.2430; neighbours 4 O at 1.52–1.54 Å
P ×4 at 0.2540 0.0477 0.7421; neighbours 4 O at 1.51–1.55 Å
O ×4 at 0.6961 0.9613 0.0417; neighbours 1 P at 1.55 Å, 1 Zn at 2.01 Å, 1 Sn at 2.27 Å
O ×4 at 0.8047 0.4368 0.9323; neighbours 1 P at 1.51 Å, 1 Zn at 1.89 Å
O ×4 at 0.5384 0.7777 0.2290; neighbours 1 P at 1.53 Å, 1 Sn at 2.13 Å
O ×4 at 0.0902 0.5957 0.7802; neighbours 2 Sn at 1.95–2.12 Å, 1 Zn at 2.09 Å
O ×4 at 0.2111 0.8579 0.7519; neighbours 1 P at 1.55 Å, 1 Sn at 2.00 Å
O ×4 at 0.6107 0.5378 0.4432; neighbours 1 P at 1.53 Å, 1 Sn at 1.99 Å
O ×4 at 0.8887 0.0189 0.5478; neighbours 1 P at 1.54 Å, 1 Sn at 2.01 Å
O ×4 at 0.9997 0.9341 0.7520; neighbours 1 P at 1.52 Å, 1 Sn at 2.00 Å
O ×4 at 0.3015 0.7059 0.2273; neighbours 1 P at 1.52 Å, 1 Zn at 1.93 Å, 1 Sn at 2.94 Å
Volume 201.8 Å³ per formula unit, formation energy -29.59 eV per formula unit

### NaLa2RuO6
Space group P2_1/c (No. 14), 20 atoms in the conventional cell
Cell: a = 5.563 Å, b = 5.929 Å, c = 9.664 Å, β = 124.53 °
Na ×2 at 0.5000 0.0000 0.0000; neighbours 6 O at 2.23–2.30 Å
La ×4 at 0.2684 0.4329 0.7519; neighbours 9 O at 2.38–3.33 Å
Ru ×2 at 0.0000 0.5000 0.0000; neighbours 6 O at 1.94–1.96 Å
O ×4 at 0.2290 0.7215 0.5593; neighbours 1 Ru at 1.96 Å, 1 Na at 2.30 Å, 3 La at 2.44–2.85 Å
O ×4 at 0.1278 0.0397 0.7317; neighbours 1 Ru at 1.94 Å, 1 Na at 2.23 Å, 3 La at 2.38–3.33 Å
O ×4 at 0.3348 0.3246 0.0474; neighbours 1 Ru at 1.95 Å, 1 Na at 2.29 Å, 3 La at 2.42–2.74 Å
Volume 131.3 Å³ per formula unit, formation energy -25.96 eV per formula unit

* * *

Relaxed crystal structure (±0.04 eV/atom)

### UPO5
Space group Cmce (No. 64), 56 atoms in the conventional cell
Cell: a = 6.918 Å, b = 8.605 Å, c = 12.547 Å
U ×8 at 0.0000 0.1661 0.9252; neighbours 8 O at 1.96–2.72 Å
P ×8 at 0.0000 0.4128 0.1360; neighbours 4 O at 1.51–1.55 Å
O ×16 at 0.3241 0.8455 0.0756; neighbours 1 P at 1.55 Å, 2 U at 2.24–2.72 Å
O ×8 at 0.0000 0.3574 0.2504; neighbours 1 P at 1.51 Å, 1 U at 2.20 Å
O ×8 at 0.0000 0.5893 0.1282; neighbours 1 P at 1.52 Å, 1 U at 2.21 Å
O ×8 at 0.0000 0.0610 0.0866; neighbours 2 U at 1.96–2.22 Å
Volume 93.4 Å³ per formula unit, formation energy −3.013 eV/atom